## Relaxed crystal structure (calculated, ±5 kJ/mol per atom)

C5H14BrN3
Space group P2_1/c (No. 14), 92 atoms in the conventional cell
Cell: a = 7.163 Å, b = 13.130 Å, c = 10.249 Å, β = 118.41 °
H ×4; neighbours 1 N at 1.02 Å
H ×4; neighbours 1 N at 1.02 Å
H ×4; neighbours 1 C at 1.09 Å
H ×4; neighbours 1 C at 1.09 Å
H ×4; neighbours 1 C at 1.09 Å
H ×4; neighbours 1 C at 1.09 Å
H ×4; neighbours 1 C at 1.09 Å
H ×4; neighbours 1 C at 1.09 Å
H ×4; neighbours 1 C at 1.09 Å
H ×4; neighbours 1 C at 1.09 Å
H ×4; neighbours 1 C at 1.09 Å
H ×4; neighbours 1 C at 1.09 Å
H ×4; neighbours 1 C at 1.09 Å
H ×4; neighbours 1 C at 1.09 Å
C ×4; neighbours 3 N at 1.34 Å
C ×4; neighbours 3 H at 1.09 Å, 1 N at 1.45 Å
C ×4; neighbours 3 H at 1.09 Å, 1 N at 1.46 Å
C ×4; neighbours 3 H at 1.09 Å, 1 N at 1.45 Å
C ×4; neighbours 3 H at 1.09 Å, 1 N at 1.46 Å
Br ×4
N ×4; neighbours 2 H at 1.02 Å, 1 C at 1.34 Å
N ×4; neighbours 3 C at 1.34–1.46 Å
N ×4; neighbours 3 C at 1.34–1.46 Å
Volume 212.0 Å³ per formula unit, formation energy -421 kJ/mol


## Relaxed crystal structures (±1.2 kcal/mol per atom)

BaMg6Cr
Space group Pm (No. 6), 16 atoms in the conventional cell
Cell: a = 5.698 Å, b = 4.991 Å, c = 15.172 Å, β = 93.11 °
Ba ×1 at 0.1751 0.0000 0.2368; neighbours 14 Mg at 3.52–4.33 Å, 2 Cr at 3.61 Å, 2 Ba at 4.99 Å
Ba ×1 at 0.1752 0.0000 0.7372; neighbours 14 Mg at 3.51–4.35 Å, 2 Cr at 3.61 Å, 2 Ba at 4.99 Å
Mg ×1 at 0.6554 0.0000 0.1007; neighbours 2 Cr at 2.92 Å, 7 Mg at 3.02–3.47 Å, 2 Ba at 3.52 Å
Mg ×1 at 0.1863 0.0000 0.9987; neighbours 8 Mg at 3.02–3.47 Å, 2 Cr at 3.05 Å, 2 Ba at 3.62–3.96 Å
Mg ×1 at 0.6856 0.0000 0.3955; neighbours 9 Mg at 3.13–3.33 Å, 2 Ba at 3.67–3.78 Å
Mg ×1 at 0.8803 0.5000 0.5240; neighbours 2 Cr at 3.00–3.02 Å, 8 Mg at 3.07–3.47 Å, 2 Ba at 4.35 Å
Mg ×1 at 0.3449 0.5000 0.4032; neighbours 1 Cr at 2.82 Å, 7 Mg at 3.05–3.47 Å, 2 Ba at 3.64 Å
Mg ×1 at 0.6805 0.5000 0.2515; neighbours 1 Cr at 2.89 Å, 5 Mg at 3.07–3.38 Å, 4 Ba at 3.78–3.81 Å
Mg ×1 at 0.6539 0.0000 0.6008; neighbours 2 Cr at 2.92 Å, 7 Mg at 3.02–3.47 Å, 2 Ba at 3.51 Å
Mg ×1 at 0.1839 0.0000 0.4987; neighbours 8 Mg at 3.02–3.47 Å, 2 Cr at 3.05 Å, 2 Ba at 3.62–3.97 Å
Mg ×1 at 0.6881 0.0000 0.8953; neighbours 9 Mg at 3.13–3.33 Å, 2 Ba at 3.68–3.76 Å
Mg ×1 at 0.8835 0.5000 0.0246; neighbours 2 Cr at 3.00–3.03 Å, 8 Mg at 3.07–3.46 Å, 2 Ba at 4.33 Å
Mg ×1 at 0.3499 0.5000 0.9039; neighbours 1 Cr at 2.81 Å, 7 Mg at 3.05–3.46 Å, 2 Ba at 3.65 Å
Mg ×1 at 0.6792 0.5000 0.7504; neighbours 1 Cr at 2.88 Å, 5 Mg at 3.07–3.37 Å, 4 Ba at 3.78–3.80 Å
Cr ×1 at 0.3907 0.5000 0.0896; neighbours 8 Mg at 2.81–3.05 Å, 2 Ba at 3.61 Å
Cr ×1 at 0.3877 0.5000 0.5890; neighbours 8 Mg at 2.82–3.05 Å, 2 Ba at 3.61 Å
Volume 215.4 Å³ per formula unit, formation energy 29 kcal/mol

MgBi2O4
Space group Fd-3m (No. 227), 56 atoms in the conventional cell, origin choice 2
Cell: a = 9.538 Å
Mg ×8 at 0.1250 0.6250 0.1250; neighbours 4 O at 2.05 Å
Bi ×16 at 0.2500 0.7500 0.5000; neighbours 6 O at 2.39 Å
O ×32 at 0.9993 0.7507 0.4993; neighbours 1 Mg at 2.05 Å, 3 Bi at 2.39 Å
Volume 108.5 Å³ per formula unit, formation energy -231 kcal/mol